Lowest-energy products of mixtures of solids, 0 K (calculated)

RuTe2 + Ce2Te3: no products of lower energy found
PrN + NH3: no products of lower energy found
3 ReS2 + 4 Tb ⟶ 3 Re + 2 Tb2S3   -1779 ± 40 kJ/mol
TcO2 + Er2O3: no products of lower energy found
La2Te3 + Gd2Te3: no products of lower energy found
ZrO2 + Fe2O3: no products of lower energy found